## Q2Co14B, Q = Pr, Nd, Sm and Tb, space group P4_2/mnm (No. 136) (calculated, ±0.05 eV/atom)

compound: Pr2Co14B, Nd2Co14B, Sm2Co14B, Tb2Co14B
a (Å): 8.600, 8.591, 8.573, 8.552
c (Å): 11.771, 11.745, 11.689, 11.615
formation energy from the elements (eV/atom): -0.117, -0.119, -0.131, -0.147

---

## Z2Rh2Cd, Z = La, Pr, Nd and Sm, space group P4/mbm (No. 127) (±5 kJ/mol per atom)

compound  a (Å)  c (Å)  Z–Rh distance (Å)  formation energy from the elements (kJ/mol)
La2Rh2Cd  7.635  3.939  2.89               -276
Pr2Rh2Cd  7.557  3.844  2.84               -307
Nd2Rh2Cd  7.526  3.831  2.83               -306
Sm2Rh2Cd  7.459  3.817  2.82               -312

---

## La3AI3, A = Os, Ir, Pt and Au, space group I4_132 (No. 214) (±3 kJ/mol per atom)

compound  a (Å)   volume per formula unit (Å³)  energy of formation (kJ/mol)
La3OsI3   12.478  242.9                         -739
La3IrI3   12.487  243.4                         -892
La3PtI3   12.544  246.7                         -950
La3AuI3   12.613  250.8                         -861